Na3Mg3InS6O24 polymorphs (computed, from a machine-learned potential, ±6 kcal/mol)

A) P1, 470.0 Å³ per formula unit, energy above the lowest 0.0 kcal/mol; a = 8.642 Å, b = 8.791 Å, c = 14.992 Å, α = 73.3 °, β = 89.9 °, γ = 60.9 °
   Na: 6 to 9 O at 2.31–3.02 Å
   Mg: 6 O at 1.97–2.16 Å
   In: 6 O at 2.07–2.16 Å
   S: 4 O at 1.44–1.49 Å
   O: 1 S at 1.44–1.49 Å, 0 to 1 In at 2.07–2.16 Å, 0 to 1 Mg at 1.97–2.16 Å, 0 to 3 Na at 2.31–3.02 Å
B) P1, 524.1 Å³ per formula unit, energy above the lowest 465.6 kcal/mol; a = 7.825 Å, b = 9.090 Å, c = 16.045 Å, α = 75.1 °, β = 85.7 °, γ = 71.9 °
   Na: 5 to 6 O at 2.22–2.95 Å
   Mg: 5 to 6 O at 1.95–2.27 Å
   In: 6 to 7 O at 2.09–2.95 Å
   S: 3 to 4 O at 1.43–2.05 Å
   O: 0 to 1 O at 1.45–1.50 Å, 0 to 1 S at 1.43–2.05 Å, 0 to 1 In at 2.09–2.95 Å, 0 to 2 Mg at 1.95–2.27 Å, 0 to 2 Na at 2.22–2.95 Å

---

Crystal structures (±0.03 eV per atom)

NaInTiP2SO12
Space group Cc (No. 9), 72 atoms in the conventional cell
Cell: a = 14.896 Å, b = 8.545 Å, c = 8.911 Å, β = 124.62 °
Na ×4 at 0.2473 0.2629 0.4954; neighbours 6 O at 2.33–2.71 Å
Ti ×4 at 0.3882 0.2510 0.9408; neighbours 6 O at 1.88–2.04 Å
In ×4 at 0.1087 0.2649 0.0608; neighbours 6 O at 2.02–2.19 Å
P ×4 at 0.9942 0.4549 0.2539; neighbours 4 O at 1.51–1.57 Å
P ×4 at 0.3573 0.4078 0.2442; neighbours 4 O at 1.48–1.57 Å
S ×4 at 0.1486 0.8967 0.2555; neighbours 4 O at 1.45–1.48 Å
O ×4 at 0.9286 0.5801 0.0998; neighbours 1 P at 1.57 Å, 1 Ti at 1.88 Å
O ×4 at 0.0413 0.8414 0.1019; neighbours 1 S at 1.47 Å, 1 Ti at 2.03 Å
O ×4 at 0.8380 0.8733 0.0550; neighbours 1 P at 1.57 Å, 1 Ti at 1.88 Å
O ×4 at 0.5875 0.9675 0.9249; neighbours 1 P at 1.51 Å, 1 In at 2.03 Å
O ×4 at 0.4682 0.6473 0.8908; neighbours 1 P at 1.48 Å, 1 In at 2.02 Å
O ×4 at 0.6686 0.6323 0.9324; neighbours 1 S at 1.45 Å, 1 In at 2.13 Å
O ×4 at 0.4133 0.1220 0.7855; neighbours 1 P at 1.53 Å, 1 Ti at 1.96 Å, 1 Na at 2.64 Å
O ×4 at 0.3528 0.4126 0.7593; neighbours 1 P at 1.54 Å, 1 Ti at 1.96 Å, 1 Na at 2.33 Å
O ×4 at 0.2310 0.1899 0.7444; neighbours 1 S at 1.48 Å, 1 Ti at 2.04 Å, 1 Na at 2.45 Å
O ×4 at 0.0439 0.3301 0.2032; neighbours 1 P at 1.51 Å, 1 In at 2.06 Å, 1 Na at 2.71 Å
O ×4 at 0.1625 0.0639 0.2446; neighbours 1 S at 1.46 Å, 1 In at 2.19 Å, 1 Na at 2.50 Å
O ×4 at 0.2700 0.3311 0.2578; neighbours 1 P at 1.52 Å, 1 In at 2.09 Å, 1 Na at 2.40 Å
Volume 233.3 Å³ per formula unit, formation energy −42.76 eV per formula unit

NaYInPS2O12
Space group P1 (No. 1), 108 atoms in the conventional cell
Cell: a = 8.758 Å, b = 8.781 Å, c = 22.762 Å, α = 89.62 °, β = 89.70 °, γ = 60.18 °
Na: neighbours 5 to 6 O at 2.25–2.91 Å
Y: neighbours 6 to 8 O at 2.12–2.70 Å
In: neighbours 6 O at 2.02–2.23 Å
P: neighbours 4 O at 1.51–1.56 Å
S: neighbours 4 O at 1.45–1.49 Å
O: neighbours 0 to 1 P at 1.51–1.56 Å, 0 to 2 Y at 2.12–2.70 Å, 0 to 1 S at 1.45–1.49 Å, 0 to 1 In at 2.02–2.23 Å, 0 to 1 Na at 2.25–2.91 Å
Volume 253.1 Å³ per formula unit, formation energy −41.84 eV per formula unit

Na3Y2In2P3S3O24
Space group P1 (No. 1), 111 atoms in the conventional cell
Cell: a = 8.883 Å, b = 8.884 Å, c = 22.522 Å, α = 89.83 °, β = 89.72 °, γ = 60.08 °
Na: neighbours 5 to 8 O at 2.24–3.04 Å
Y: neighbours 6 to 7 O at 2.10–2.79 Å
In: neighbours 6 O at 2.02–2.27 Å
P: neighbours 4 O at 1.51–1.57 Å
S: neighbours 4 O at 1.45–1.48 Å
O: neighbours 0 to 1 P at 1.51–1.57 Å, 0 to 2 Y at 2.10–2.79 Å, 0 to 2 Na at 2.24–3.04 Å, 0 to 1 S at 1.45–1.48 Å, 0 to 1 In at 2.02–2.27 Å
Volume 513.4 Å³ per formula unit, formation energy −90.02 eV per formula unit

---

Na3In polymorphs (±0.6 kcal/mol)

1) I4/mmm, 115.7 Å³ per formula unit, energy above the lowest 0.0 kcal/mol; a = 4.865 Å, c = 9.777 Å
   Na (0.000, 0.500, 0.250): 8 Na at 3.44 Å, 4 In at 3.45 Å
   Na (0.500, 0.500, 0.000): 4 In at 3.44 Å, 8 Na at 3.45 Å
   In (0.000, 0.000, 0.000): 12 Na at 3.44 Å

2) Fm-3m, 116.2 Å³ per formula unit, energy above the lowest 0.6 kcal/mol; a = 7.746 Å
   Na (0.250, 0.750, 0.250): 10 Na at 3.35–3.87 Å, 4 In at 3.35 Å
   Na (0.000, 0.000, 0.000): 8 Na at 3.35 Å
   In (0.000, 0.000, 0.500): 8 Na at 3.35 Å

---

Na3InP2O8 polymorphs (±9 kJ/mol)

A) P2_1/c, 163.4 Å³ per formula unit, relative energy 0.9 kJ/mol; a = 5.111 Å, b = 18.147 Å, c = 8.556 Å, β = 124.5 °
   Na: 6 to 8 O at 2.21–2.99 Å
   In: 6 O at 2.14–2.17 Å
   P: 4 O at 1.50–1.56 Å
   O: 1 P at 1.50–1.56 Å, 1 to 4 Na at 2.21–2.99 Å, 0 to 1 In at 2.14–2.17 Å
B) C2/m, 163.4 Å³ per formula unit, relative energy 0.0 kJ/mol; a = 8.594 Å, b = 5.438 Å, c = 6.993 Å, β = 90.2 °
   Na: 6 to 8 O at 2.25–2.88 Å
   In: 6 O at 2.12–2.16 Å
   P: 4 O at 1.50–1.56 Å
   O: 1 P at 1.50–1.56 Å, 1 to 4 Na at 2.25–2.88 Å, 0 to 1 In at 2.12–2.16 Å

---

NaInLP2SO12 (Cc), L = Ti, Zr and Hf (±0.7 kcal/mol per atom)

compound      a (Å)   b (Å)  c (Å)  β (°)  volume per formula unit (Å³)  L–O distance (Å)  formation energy from the elements (kcal/mol)
NaInTiP2SO12  14.896  8.545  8.911  124.6  233.3                         1.88              -986
NaInZrP2SO12  15.235  8.773  9.096  124.6  250.3                         2.03              -1037
NaInHfP2SO12  15.202  8.761  9.087  124.6  249.0                         2.02              -1044

---

Na3In2P3O12 polymorphs (±7 meV/atom)

a) C2/c, 235.9 Å³ per formula unit, energy above the lowest 0 meV/atom; a = 12.373 Å, b = 12.712 Å, c = 6.570 Å, β = 114.1 °
   Na: 6 to 8 O at 2.35–3.00 Å
   In: 6 O at 2.07–2.23 Å
   P: 4 O at 1.50–1.56 Å
   O: 1 P at 1.50–1.56 Å, 0 to 2 In at 2.07–2.23 Å, 0 to 3 Na at 2.35–3.00 Å
b) Cc, 254.6 Å³ per formula unit, energy above the lowest 25 meV/atom; a = 15.542 Å, b = 8.961 Å, c = 21.934 Å, β = 90.2 °
   Na: 6 to 8 O at 2.31–3.05 Å
   In: 6 O at 2.03–2.19 Å
   P: 4 O at 1.51–1.55 Å
   O: 1 P at 1.51–1.55 Å, 1 In at 2.03–2.19 Å, 0 to 3 Na at 2.31–3.05 Å
c) Cc, 253.5 Å³ per formula unit, energy above the lowest 23 meV/atom; a = 15.503 Å, b = 8.944 Å, c = 8.919 Å, β = 124.9 °
   Na: 6 to 8 O at 2.33–2.97 Å
   In: 6 O at 2.04–2.18 Å
   P: 4 O at 1.51–1.55 Å
   O: 1 P at 1.51–1.55 Å, 1 In at 2.04–2.18 Å, 1 to 3 Na at 2.33–2.97 Å

---

Crystal structures (±0.05 eV/atom)

NaIn
Space group Fd-3m (No. 227), 16 atoms in the conventional cell, origin choice 2
Cell: a = 7.276 Å
Na ×8 at 0.3750 0.3750 0.3750; neighbours 10 In at 3.15–3.64 Å, 4 Na at 3.15 Å
In ×8 at 0.3750 0.3750 0.8750; neighbours 10 Na at 3.15–3.64 Å, 4 In at 3.15 Å
Volume 48.1 Å³ per formula unit, formation energy −0.172 eV/atom

---

Na6In5Nb3P12O48
Space group P1 (No. 1), 222 atoms in the conventional cell
Cell: a = 8.747 Å, b = 15.163 Å, c = 22.330 Å, α = 89.80 °, β = 89.81 °, γ = 89.93 °
Na: neighbours 5 to 8 O at 2.27–3.05 Å
Nb: neighbours 6 O at 1.90–2.03 Å
In: neighbours 6 O at 2.01–2.29 Å
P: neighbours 4 O at 1.49–1.60 Å
O: neighbours 1 P at 1.49–1.60 Å, 0 to 1 Nb at 1.90–2.03 Å, 0 to 3 Na at 2.27–3.05 Å, 0 to 1 In at 2.01–2.29 Å
Volume 987.1 Å³ per formula unit, formation energy −2.519 eV/atom

---

Na3In3NbP5SO24
Space group P1 (No. 1), 111 atoms in the conventional cell
Cell: a = 8.720 Å, b = 8.738 Å, c = 22.302 Å, α = 89.58 °, β = 89.45 °, γ = 60.16 °
Na: neighbours 6 to 8 O at 2.28–3.03 Å
Nb: neighbours 6 O at 1.89–2.11 Å
In: neighbours 6 O at 2.03–2.26 Å
P: neighbours 4 O at 1.49–1.60 Å
S: neighbours 4 O at 1.45–1.50 Å
O: neighbours 0 to 1 P at 1.49–1.60 Å, 0 to 1 In at 2.03–2.26 Å, 0 to 2 Na at 2.28–3.03 Å, 0 to 1 S at 1.45–1.50 Å, 0 to 1 Nb at 1.89–2.11 Å
Volume 491.3 Å³ per formula unit, formation energy −2.384 eV/atom

---

NaIn2Nb2P5SO24
Space group P1 (No. 1), 105 atoms in the conventional cell
Cell: a = 8.606 Å, b = 8.617 Å, c = 22.582 Å, α = 90.11 °, β = 90.01 °, γ = 119.82 °
Na: neighbours 6 O at 2.39–2.70 Å
Nb: neighbours 6 O at 1.87–2.15 Å
In: neighbours 6 O at 2.02–2.18 Å
P: neighbours 4 O at 1.48–1.60 Å
S: neighbours 4 O at 1.44–1.50 Å
O: neighbours 0 to 1 P at 1.48–1.60 Å, 0 to 1 Nb at 1.87–2.15 Å, 0 to 1 S at 1.44–1.50 Å, 0 to 1 In at 2.02–2.18 Å, 0 to 1 Na at 2.39–2.70 Å
Volume 484.3 Å³ per formula unit, formation energy −2.420 eV/atom

---

NaIn3 polymorphs (±7 meV/atom)

1) I4/mmm, 98.8 Å³ per formula unit, energy above the lowest 10 meV/atom
   Na: 12 In at 3.26–3.27 Å
   In: 8 In at 3.26–3.27 Å, 4 Na at 3.27 Å
   In: 4 Na at 3.26 Å, 8 In at 3.27 Å

2) P6_3/mmc, 99.2 Å³ per formula unit, energy above the lowest 4 meV/atom
   Na: 12 In at 3.26–3.30 Å
   In: 8 In at 3.24–3.34 Å, 4 Na at 3.26–3.30 Å

3) Pm-3m, 98.2 Å³ per formula unit, energy above the lowest 0 meV/atom
   Na: 12 In at 3.26 Å
   In: 4 Na at 3.26 Å, 8 In at 3.26 Å

---

Crystal structures (±0.03 eV per atom)

NaInTaP3O12
Space group R3c (No. 161), 108 atoms in the conventional cell
Cell: a = 8.729 Å, c = 22.077 Å
Na ×6 at 0.3333 0.6667 0.1619; neighbours 6 O at 2.44–2.51 Å
Ta ×6 at 0.3333 0.6667 0.3115; neighbours 6 O at 1.96–2.00 Å
In ×6 at 0.3333 0.6667 0.0211; neighbours 6 O at 2.04–2.10 Å
P ×18 at 0.2905 0.9941 0.2509; neighbours 4 O at 1.49–1.57 Å
O ×18 at 0.2049 0.0068 0.3074; neighbours 1 P at 1.49 Å, 1 In at 2.04 Å
O ×18 at 0.4704 0.3124 0.0272; neighbours 1 P at 1.57 Å, 1 Ta at 1.96 Å
O ×18 at 0.3384 0.4808 0.0805; neighbours 1 P at 1.50 Å, 1 In at 2.10 Å, 1 Na at 2.44 Å
O ×18 at 0.2965 0.8188 0.2524; neighbours 1 P at 1.56 Å, 1 Ta at 2.00 Å, 1 Na at 2.51 Å
Volume 242.8 Å³ per formula unit, formation energy -46.74 eV per formula unit

Na10In7TaP12O48
Space group P1 (No. 1), 234 atoms in the conventional cell
Cell: a = 8.918 Å, b = 15.422 Å, c = 21.899 Å, α = 90.02 °, β = 90.02 °, γ = 90.01 °
Na: neighbours 6 to 9 O at 2.31–3.05 Å
Ta: neighbours 6 O at 1.93–1.99 Å
In: neighbours 6 O at 2.04–2.22 Å
P: neighbours 4 O at 1.50–1.58 Å
O: neighbours 1 P at 1.50–1.58 Å, 0 to 1 Ta at 1.93–1.99 Å, 0 to 1 In at 2.04–2.22 Å, 0 to 3 Na at 2.31–3.05 Å
Volume 1004.0 Å³ per formula unit, formation energy -193.75 eV per formula unit

Na2In3Ta5P12O48
Space group P1 (No. 1), 210 atoms in the conventional cell
Cell: a = 8.653 Å, b = 15.007 Å, c = 22.351 Å, α = 90.06 °, β = 90.07 °, γ = 90.06 °
Na: neighbours 6 O at 2.28–2.89 Å
Ta: neighbours 6 O at 1.89–2.05 Å
In: neighbours 6 O at 2.05–2.15 Å
P: neighbours 4 O at 1.48–1.60 Å
O: neighbours 1 P at 1.48–1.60 Å, 0 to 1 In at 2.05–2.15 Å, 0 to 1 Ta at 1.89–2.05 Å, 0 to 1 Na at 2.28–2.89 Å
Volume 967.5 Å³ per formula unit, formation energy -185.50 eV per formula unit

Na2InTiP3O12
Space group Cc (No. 9), 76 atoms in the conventional cell
Cell: a = 15.089 Å, b = 8.727 Å, c = 8.809 Å, β = 124.22 °
Na ×4 at 0.5084 0.1023 0.7585; neighbours 8 O at 2.33–2.72 Å
Na ×4 at 0.2514 0.2391 0.4951; neighbours 6 O at 2.38–2.62 Å
Ti ×4 at 0.3958 0.2575 0.9433; neighbours 6 O at 1.86–2.09 Å
In ×4 at 0.1027 0.2465 0.0561; neighbours 6 O at 2.02–2.13 Å
P ×4 at 0.1444 0.3873 0.7353; neighbours 4 O at 1.51–1.55 Å
P ×4 at 0.4951 0.4526 0.7516; neighbours 4 O at 1.49–1.57 Å
P ×4 at 0.3586 0.9004 0.7630; neighbours 4 O at 1.50–1.57 Å
O ×4 at 0.1233 0.3698 0.8825; neighbours 1 P at 1.51 Å, 1 In at 2.03 Å, 1 Na at 2.49 Å
O ×4 at 0.0570 0.0428 0.9250; neighbours 1 P at 1.49 Å, 1 In at 2.02 Å
O ×4 at 0.9521 0.3475 0.9493; neighbours 1 P at 1.51 Å, 1 In at 2.10 Å, 1 Na at 2.39 Å
O ×4 at 0.3772 0.1450 0.1100; neighbours 1 P at 1.57 Å, 1 Ti at 1.91 Å, 1 Na at 2.72 Å
O ×4 at 0.4378 0.4375 0.0810; neighbours 1 P at 1.57 Å, 1 Ti at 1.86 Å
O ×4 at 0.5463 0.1758 0.0522; neighbours 1 P at 1.55 Å, 1 Ti at 2.03 Å, 1 Na at 2.40 Å
O ×4 at 0.2586 0.1677 0.2331; neighbours 1 P at 1.50 Å, 1 In at 2.08 Å, 1 Na at 2.45 Å
O ×4 at 0.0725 0.1571 0.2482; neighbours 1 P at 1.52 Å, 1 In at 2.13 Å, 2 Na at 2.33–2.44 Å
O ×4 at 0.1613 0.4417 0.2299; neighbours 1 P at 1.52 Å, 1 In at 2.12 Å, 2 Na at 2.49–2.62 Å
O ×4 at 0.2448 0.2998 0.7784; neighbours 1 P at 1.54 Å, 1 Ti at 1.93 Å, 1 Na at 2.61 Å
O ×4 at 0.4076 0.3568 0.7470; neighbours 1 P at 1.54 Å, 1 Ti at 2.03 Å, 2 Na at 2.38–2.66 Å
O ×4 at 0.3553 0.0768 0.7604; neighbours 1 P at 1.54 Å, 1 Ti at 2.09 Å, 2 Na at 2.33–2.41 Å
Volume 239.8 Å³ per formula unit, formation energy -49.53 eV per formula unit

---

Na6In3NbSi2P4O24 polymorphs (±30 kJ/mol)

a) P1, 512.9 Å³ per formula unit, energy above the lowest 0.0 kJ/mol
   Na: 4 to 8 O at 2.24–3.05 Å
   Nb: 6 O at 1.87–2.11 Å
   In: 6 O at 2.01–2.28 Å
   Si: 4 O at 1.57–1.71 Å
   P: 4 O at 1.50–1.57 Å
   O: 0 to 1 Si at 1.57–1.71 Å, 0 to 1 In at 2.01–2.28 Å, 0 to 3 Na at 2.24–3.05 Å, 0 to 1 P at 1.50–1.57 Å, 0 to 1 Nb at 1.87–2.11 Å

b) P1, 509.5 Å³ per formula unit, energy above the lowest 1.8 kJ/mol
   Na: 6 to 8 O at 2.28–3.00 Å
   Nb: 6 O at 1.86–2.09 Å
   In: 6 O at 2.05–2.33 Å
   Si: 4 O at 1.59–1.71 Å
   P: 4 O at 1.50–1.58 Å
   O: 0 to 1 P at 1.50–1.58 Å, 0 to 1 In at 2.05–2.33 Å, 0 to 3 Na at 2.28–3.00 Å, 0 to 1 Si at 1.59–1.71 Å, 0 to 1 Nb at 1.86–2.09 Å